# Lowest-energy products of mixtures of solids, 0 K (calculated, machine-learned potential)

PmBr3 + KBr: no products of lower energy found
RuTe2 + CdTe: no products of lower energy found
TbCl3 + Zr: no products of lower energy found